## Crystal structures (computed, ±0.05 eV per atom)

Ce2Ir3Si5
Space group Ibam (No. 72), 40 atoms in the conventional cell
Cell: a = 9.966 Å, b = 11.530 Å, c = 5.872 Å
Ce ×8; neighbours 10 Si at 2.97–3.26 Å, 7 Ir at 3.08–3.43 Å, 4 Ce at 4.05–4.20 Å
Si ×4; neighbours 4 Ir at 2.45 Å, 4 Ce at 3.12 Å
Si ×8; neighbours 3 Ir at 2.41–2.62 Å, 2 Si at 2.54 Å, 4 Ce at 3.18–3.26 Å
Si ×8; neighbours 3 Ir at 2.36–2.45 Å, 2 Si at 2.54 Å, 4 Ce at 2.97–3.17 Å
Ir ×4; neighbours 6 Si at 2.45–2.62 Å, 2 Ir at 2.94 Å, 4 Ce at 3.41 Å
Ir ×8; neighbours 5 Si at 2.36–2.45 Å, 5 Ce at 3.08–3.43 Å
Volume 168.7 Å³ per formula unit, formation energy -10.02 eV per formula unit

---

CeIr2Si2
Space group P4/nmm (No. 129), 10 atoms in the conventional cell
Cell: a = 4.148 Å, c = 9.817 Å
Ce ×2; neighbours 9 Ir at 3.15–3.64 Å, 9 Si at 3.17–3.78 Å, 4 Ce at 4.15 Å
Si ×2; neighbours 5 Ir at 2.40–2.43 Å, 5 Ce at 3.18–3.78 Å
Si ×2; neighbours 4 Ir at 2.42 Å, 4 Ce at 3.17 Å
Ir ×2; neighbours 5 Si at 2.40–2.42 Å, 5 Ce at 3.15–3.64 Å
Ir ×2; neighbours 4 Si at 2.43 Å, 4 Ir at 2.93 Å, 4 Ce at 3.26 Å
Volume 84.5 Å³ per formula unit, formation energy -5.33 eV per formula unit

---

CeIr3Si2
Space group Imma (No. 74), 24 atoms in the conventional cell
Cell: a = 7.174 Å, b = 9.711 Å, c = 5.584 Å
Ce ×4; neighbours 6 Si at 3.15–3.35 Å, 12 Ir at 3.15–3.51 Å, 2 Ce at 3.60 Å
Si ×8; neighbours 6 Ir at 2.42–2.45 Å, 3 Ce at 3.15–3.35 Å
Ir ×8; neighbours 4 Si at 2.42 Å, 5 Ir at 2.81–3.15 Å, 4 Ce at 3.15–3.51 Å
Ir ×4; neighbours 4 Si at 2.45 Å, 4 Ir at 2.81 Å, 4 Ce at 3.19–3.45 Å
Volume 97.3 Å³ per formula unit, formation energy -5.74 eV per formula unit

---

CeIrSi3
Space group I4mm (No. 107), 10 atoms in the conventional cell
Cell: a = 4.234 Å, c = 9.762 Å
Ce ×2; neighbours 12 Si at 3.11–3.34 Å, 5 Ir at 3.36 Å, 4 Ce at 4.23 Å
Si ×2; neighbours 1 Ir at 2.35 Å, 4 Si at 2.58 Å, 4 Ce at 3.11 Å
Si ×4; neighbours 2 Ir at 2.37 Å, 2 Si at 2.58 Å, 4 Ce at 3.13–3.34 Å
Ir ×2; neighbours 5 Si at 2.35–2.37 Å, 5 Ce at 3.36 Å
Volume 87.5 Å³ per formula unit, formation energy -4.33 eV per formula unit

---

CeIrSi
Space group P2_13 (No. 198), 12 atoms in the conventional cell
Cell: a = 6.298 Å
Ce ×4; neighbours 7 Ir at 3.06–3.75 Å, 7 Si at 3.16–3.64 Å, 6 Ce at 3.86 Å
Si ×4; neighbours 3 Ir at 2.31 Å, 7 Ce at 3.16–3.64 Å
Ir ×4; neighbours 3 Si at 2.31 Å, 7 Ce at 3.06–3.75 Å
Volume 62.5 Å³ per formula unit, formation energy -2.90 eV per formula unit

---

CeIr2Si
Space group I4_1/amd (No. 141), 32 atoms in the conventional cell
Cell: a = 4.064 Å, c = 35.360 Å
Ce ×8; neighbours 10 Ir at 3.04–3.33 Å, 5 Si at 3.18–3.91 Å, 6 Ce at 4.06–4.11 Å
Si ×8; neighbours 5 Ir at 2.36–2.40 Å, 5 Ce at 3.18–3.91 Å
Ir ×4; neighbours 4 Si at 2.40 Å, 4 Ir at 2.87 Å, 4 Ce at 3.33 Å
Ir ×4; neighbours 4 Si at 2.40 Å, 4 Ir at 2.87 Å, 4 Ce at 3.33 Å
Ir ×8; neighbours 1 Si at 2.36 Å, 2 Ir at 2.56 Å, 6 Ce at 3.04–3.27 Å
Volume 73.0 Å³ per formula unit, formation energy -3.93 eV per formula unit

---

CeIr2Sn2
Space group P4/nmm (No. 129), 10 atoms in the conventional cell
Cell: a = 4.418 Å, c = 10.780 Å
Ce ×2; neighbours 9 Ir at 3.37–4.14 Å, 9 Sn at 3.38–4.09 Å, 4 Ce at 4.42 Å
Sn ×2; neighbours 5 Ir at 2.55–2.62 Å, 5 Ce at 3.38–4.09 Å
Sn ×2; neighbours 4 Ir at 2.63 Å, 4 Sn at 3.12 Å, 4 Ce at 3.49 Å
Ir ×2; neighbours 5 Sn at 2.55–2.63 Å, 5 Ce at 3.37–4.14 Å
Ir ×2; neighbours 4 Sn at 2.62 Å, 4 Ir at 3.12 Å, 4 Ce at 3.48 Å
Volume 105.2 Å³ per formula unit, formation energy -3.30 eV per formula unit

---

CeIrSn
Space group P-62m (No. 189), 9 atoms in the conventional cell
Cell: a = 7.452 Å, c = 4.052 Å
Ce ×3; neighbours 5 Ir at 3.03–3.08 Å, 6 Sn at 3.22–3.36 Å, 6 Ce at 3.89–4.05 Å
Sn ×3; neighbours 4 Ir at 2.76–2.84 Å, 6 Ce at 3.22–3.36 Å, 2 Sn at 3.25 Å
Ir ×1; neighbours 6 Sn at 2.76 Å, 3 Ce at 3.08 Å
Ir ×2; neighbours 3 Sn at 2.84 Å, 6 Ce at 3.03 Å
Volume 65.0 Å³ per formula unit, formation energy -2.80 eV per formula unit

---

## Crystal structure

K3Ce
Space group Cmcm (No. 63), 16 atoms in the conventional cell
Cell: a = 15.213 Å, b = 14.807 Å, c = 4.047 Å
K ×8 at 0.2671 0.3767 0.7500; neighbours 9 K at 4.05–4.87 Å, 3 Ce at 4.11–4.75 Å
K ×4 at 0.5000 0.1514 0.7500; neighbours 10 K at 4.05–4.92 Å, 2 Ce at 4.32 Å
Ce ×4 at 0.5000 0.4093 0.2500; neighbours 4 Ce at 3.36–4.05 Å, 8 K at 4.11–4.75 Å
Volume 227.9 Å³ per formula unit, formation energy 1.25 eV per formula unit